# Mixtures of solids and their lowest-energy products at 0 K (computed, from a machine-learned potential)

OsS2 + HgS: no products of lower energy found
2 SnS + Zr -> 2 Sn + ZrS2   -72 ± 4 kcal/mol
6 As2O5 + 30 Ba -> 5 BaAs2 + 22 BaO + Ba3As2O8   -2723 ± 18 kcal/mol

* * *

3 PaCl5 + 5 Nd -> 3 Pa + 5 NdCl3
Formation energies (eV): PaCl5 -12.3152; Nd 0.0000; Pa 0.0000; NdCl3 -10.7543.
ΔE = 3×(0.0000) + 5×(-10.7543) − 3×(-12.3152) − 5×(0.0000) ≈ -16.83 ± 0.5 eV

15 Gd2O3 + 15 Sb2O3 -> 4 Sb + 4 Gd3Sb5O12 + 6 Gd3SbO7
Formation energies (eV): Gd2O3 -19.0610; Sb2O3 -7.4081; Sb 0.0000; Gd3Sb5O12 -49.0840; Gd3SbO7 -35.8907.
ΔE = 4×(0.0000) + 4×(-49.0840) + 6×(-35.8907) − 15×(-19.0610) − 15×(-7.4081) ≈ -14.64 ± 0.8 eV

* * *

CuO + PtO2: no products of lower energy found
CuCl2 + YCl3: no products of lower energy found
MoSe2 + La2Se3: no products of lower energy found
Cr2S3 + TiS2: no products of lower energy found

* * *

Ag2Se + Cr2Se3 = 2 AgCrSe2   -1 ± 6 kcal/mol
Pr2Se3 + Er2Se3: no products of lower energy found
OsSe2 + In2Se3: no products of lower energy found
3 CO2 + 4 Tl = C + 2 Tl2CO3   -21 ± 6 kcal/mol
3 RbBr + 2 SbBr3 = Rb3Sb2Br9   -12 ± 2 kcal/mol
14 PBr5 + 35 Fe = 32 FeBr2 + 2 PBr3 + 3 FeP4   -1361 ± 18 kcal/mol
KBr + Pa: no products of lower energy found
3 Ag2Se + 2 Pu = 6 Ag + Pu2Se3   -198 ± 10 kcal/mol
2 NbBr5 + 5 Zn = 2 Nb + 5 ZnBr2   -127 ± 8 kcal/mol
IrI3 + AsI3: no products of lower energy found